# Lowest-energy products of mixtures of solids, 0 K (computed)

ErI3 + Bi: no products of lower energy found
NiBr2 + Tc: no products of lower energy found
SiO2 + CeO2: no products of lower energy found
5 TiS2 + 2 Pm2S3 = 4 PmS2 + Ti5S8   -40 ± 60 kJ/mol
La2O3 + Eu2O3: no products of lower energy found
BaBr2 + Rh: no products of lower energy found

---

ErI3 + DyI3: no products of lower energy found
HgTe + Mn -> Hg + MnTe   -18 ± 3 kcal/mol
ZrF4 + Pb: no products of lower energy found
PrBr3 + Th: no products of lower energy found
PCl3 + Lu -> P + LuCl3   -152 ± 2 kcal/mol
4 RbF + Ce -> 3 Rb + RbCeF4   -15 ± 4 kcal/mol
GeTe + OsTe2: no products of lower energy found
3 TiSe2 + 2 U -> 3 TiSe + U2Se3   -118 ± 10 kcal/mol

---

# Crystal structure (±3 kJ/mol per atom)

### CsEr6CI12
Space group R-3 (No. 148), 60 atoms in the conventional cell
Cell: a = 10.944 Å, c = 20.231 Å
Cs ×3; neighbours 12 I at 4.08–4.11 Å
Er ×18; neighbours 1 C at 2.49 Å, 5 I at 2.97–3.28 Å
C ×3; neighbours 6 Er at 2.49 Å
I ×18; neighbours 2 Er at 2.97 Å, 1 Cs at 4.08 Å
I ×18; neighbours 3 Er at 3.03–3.28 Å, 1 Cs at 4.11 Å
Volume 699.5 Å³ per formula unit, formation energy -2829 kJ/mol

---

# Lowest-energy products of mixtures of solids, 0 K

ErI3 + RhI3: no products of lower energy found
PuS2 + 2 Cs → Cs2S + PuS   -253 ± 40 kJ/mol
SmI3 + HfI4: no products of lower energy found
WSe2 + 2 Ga → W + 2 GaSe   -90 ± 18 kJ/mol